Relaxed crystal structures (computed, from a machine-learned potential, ±0.7 kcal/mol per atom)

### TiO
Space group C2/m (No. 12), 20 atoms in the conventional cell
Cell: a = 9.311 Å, b = 4.126 Å, c = 5.804 Å, β = 107.25 °
Ti ×4 at 0.6460 0.0000 0.3276; neighbours 5 O at 1.98–2.13 Å, 4 Ti at 2.71–2.85 Å
Ti ×4 at 0.6591 0.0000 0.8242; neighbours 5 O at 2.03–2.14 Å, 4 Ti at 2.71–2.89 Å
Ti ×2 at 0.0000 0.0000 0.5000; neighbours 4 O at 2.07–2.12 Å, 8 Ti at 2.81–2.89 Å
O ×2 at 0.0000 0.5000 0.0000; neighbours 4 Ti at 1.98–2.03 Å
O ×4 at 0.8250 0.0000 0.1695; neighbours 5 Ti at 2.07–2.14 Å
O ×4 at 0.8259 0.0000 0.6533; neighbours 5 Ti at 2.07–2.12 Å
Volume 21.3 Å³ per formula unit, formation energy -126 kcal/mol

### TiO
Space group P1 (No. 1), 42 atoms in the conventional cell
Cell: a = 4.120 Å, b = 5.974 Å, c = 17.968 Å, α = 92.26 °, β = 90.16 °, γ = 90.05 °
Ti ×1 at 0.0032 0.2866 0.2426; neighbours 6 O at 2.02–2.27 Å, 4 Ti at 2.80–2.84 Å
Ti ×1 at 0.5132 0.0129 0.5033; neighbours 6 O at 2.09–2.20 Å, 6 Ti at 2.72–2.87 Å
Ti ×1 at 0.4990 0.4673 0.5004; neighbours 6 O at 2.08–2.23 Å, 3 Ti at 2.72–2.81 Å
Ti ×1 at 0.5042 0.4921 0.3303; neighbours 5 O at 2.08–2.21 Å, 6 Ti at 2.69–2.84 Å
Ti ×1 at 0.5037 0.9393 0.3166; neighbours 5 O at 2.12–2.31 Å, 3 Ti at 2.69–2.76 Å
Ti ×1 at 0.9943 0.7171 0.7535; neighbours 6 O at 2.08–2.25 Å, 4 Ti at 2.76–2.84 Å
Ti ×1 at 0.9899 0.2290 0.5823; neighbours 6 O at 2.07–2.31 Å, 4 Ti at 2.68–2.87 Å
Ti ×1 at 0.9941 0.7811 0.5822; neighbours 6 O at 2.03–2.14 Å, 2 Ti at 2.68–2.83 Å
Ti ×1 at 0.0047 0.2353 0.4263; neighbours 6 O at 2.01–2.15 Å, 5 Ti at 2.77–2.86 Å
Ti ×1 at 0.0056 0.7493 0.3945; neighbours 6 O at 1.97–2.39 Å, 4 Ti at 2.76–2.79 Å
Ti ×1 at 0.4996 0.5028 0.0004; neighbours 4 O at 2.04–2.09 Å, 4 Ti at 2.82 Å
Ti ×1 at 0.4973 0.9907 0.8444; neighbours 5 O at 1.99–2.10 Å, 4 Ti at 2.77–2.89 Å
Ti ×1 at 0.4972 0.4654 0.8188; neighbours 5 O at 2.10–2.26 Å, 4 Ti at 2.68–2.89 Å
Ti ×1 at 0.4968 0.0738 0.6940; neighbours 5 O at 2.12–2.74 Å, 2 Ti at 2.72–2.77 Å
Ti ×1 at 0.4956 0.5219 0.6715; neighbours 5 O at 2.05–2.19 Å, 4 Ti at 2.68–2.77 Å
Ti ×1 at 0.0008 0.7620 0.0808; neighbours 5 O at 2.06–2.12 Å, 3 Ti at 2.72–2.88 Å
Ti ×1 at 0.0005 0.2659 0.0718; neighbours 5 O at 1.99–2.12 Å, 3 Ti at 2.73–2.84 Å
Ti ×1 at 0.9986 0.7373 0.9292; neighbours 5 O at 1.99–2.11 Å, 3 Ti at 2.72–2.83 Å
Ti ×1 at 0.9982 0.2454 0.9197; neighbours 5 O at 2.06–2.13 Å, 3 Ti at 2.73–2.87 Å
Ti ×1 at 0.5020 0.5411 0.1818; neighbours 5 O at 2.10–2.27 Å, 3 Ti at 2.69–2.81 Å
Ti ×1 at 0.5017 0.0186 0.1572; neighbours 5 O at 2.01–2.10 Å, 2 Ti at 2.88 Å
O ×1 at 0.5061 0.7377 0.4182; neighbours 6 Ti at 2.10–2.23 Å
O ×1 at 0.5057 0.2187 0.4092; neighbours 6 Ti at 2.08–2.31 Å
O ×1 at 0.5032 0.2363 0.2483; neighbours 6 Ti at 2.05–2.22 Å
O ×1 at 0.9945 0.5217 0.6551; neighbours 5 Ti at 2.07–2.14 Å
O ×1 at 0.9953 0.0010 0.6748; neighbours 5 Ti at 2.08–2.25 Å
O ×1 at 0.0127 0.9633 0.4894; neighbours 6 Ti at 2.02–2.26 Å
O ×1 at 0.9993 0.5143 0.4994; neighbours 6 Ti at 2.08–2.39 Å
O ×1 at 0.0043 0.0164 0.3284; neighbours 5 Ti at 2.03–2.27 Å
O ×1 at 0.0041 0.4507 0.3434; neighbours 5 Ti at 1.97–2.09 Å
O ×1 at 0.4982 0.2566 0.9152; neighbours 5 Ti at 1.99–2.17 Å
O ×1 at 0.4983 0.7192 0.9156; neighbours 5 Ti at 2.04–2.26 Å
O ×1 at 0.4945 0.7695 0.7540; neighbours 6 Ti at 2.05–2.20 Å
O ×1 at 0.4950 0.7543 0.5806; neighbours 6 Ti at 2.06–2.74 Å
O ×1 at 0.4894 0.2532 0.5949; neighbours 6 Ti at 2.07–2.17 Å
O ×1 at 0.0017 0.0363 0.1590; neighbours 5 Ti at 2.06–2.12 Å
O ×1 at 0.0018 0.5151 0.1593; neighbours 5 Ti at 2.06–2.12 Å
O ×1 at 0.9996 0.0028 0.0001; neighbours 4 Ti at 1.99–2.09 Å
O ×1 at 0.9973 0.4948 0.8403; neighbours 5 Ti at 2.09–2.11 Å
O ×1 at 0.9972 0.9661 0.8427; neighbours 5 Ti at 2.07–2.14 Å
O ×1 at 0.5007 0.2862 0.0850; neighbours 5 Ti at 2.04–2.27 Å
O ×1 at 0.5009 0.7510 0.0857; neighbours 5 Ti at 2.01–2.17 Å
Volume 21.0 Å³ per formula unit, formation energy -119 kcal/mol


Relaxed crystal structures (±0.03 eV per atom)

### TiO2
Space group I4/m (No. 87), 24 atoms in the conventional cell
Cell: a = 10.124 Å, c = 2.952 Å
Ti ×8 at 0.1422 0.6748 0.5000; neighbours 6 O at 1.87–2.07 Å
O ×8 at 0.8370 0.4576 0.0000; neighbours 3 Ti at 1.87–2.01 Å
O ×8 at 0.1561 0.7924 0.0000; neighbours 3 Ti at 1.90–2.07 Å
Volume 37.8 Å³ per formula unit, formation energy -9.61 eV per formula unit
Same arrangement of atoms: SnO2, VO2, MnO2, MoO2

### TiO2
Space group Pbca (No. 61), 24 atoms in the conventional cell
Cell: a = 4.776 Å, b = 9.302 Å, c = 4.925 Å
Ti ×8 at 0.2530 0.6149 0.4596; neighbours 7 O at 1.89–2.10 Å
O ×8 at 0.1414 0.7103 0.1219; neighbours 3 Ti at 1.89–2.10 Å
O ×8 at 0.4955 0.5251 0.7628; neighbours 4 Ti at 2.01–2.08 Å
Volume 27.4 Å³ per formula unit, formation energy -9.60 eV per formula unit

### Ti2O
Space group P1 (No. 1), 102 atoms in the conventional cell
Cell: a = 10.361 Å, b = 10.648 Å, c = 12.340 Å, α = 89.83 °, β = 84.41 °, γ = 88.62 °
Ti: neighbours 0 to 5 O at 1.88–2.75 Å, 0 to 7 Ti at 2.53–3.61 Å
O: neighbours 3 to 6 Ti at 1.88–2.75 Å
Volume 39.8 Å³ per formula unit, formation energy -4.91 eV per formula unit